# Mixtures of solids and their lowest-energy products at 0 K (computed, from a machine-learned potential)

Hf3N4 + 3 Sr3N2 -> Sr7HfN6 + 2 SrHfN2   -76 ± 17 kcal/mol
Ho2Te3 + Bi: no products of lower energy found